Sr3LaAl3TaO12 polymorphs (computed, ±3 kcal/mol)

A) P2/m, 225.9 Å³ per formula unit, relative energy 0.0 kcal/mol; a = 7.601 Å, b = 7.793 Å, c = 7.628 Å, β = 90.5 °
   Sr: 12 O at 2.60–2.95 Å
   La: 12 O at 2.59–2.92 Å
   Ta: 6 O at 1.92–1.98 Å
   Al: 6 O at 1.86–1.96 Å
   O: 1 to 2 Al at 1.86–1.96 Å, 0 to 1 Ta at 1.92–1.98 Å, 2 to 4 Sr at 2.60–2.95 Å, 0 to 2 La at 2.59–2.92 Å
B) Pm, 227.7 Å³ per formula unit, relative energy 6.8 kcal/mol; a = 7.662 Å, b = 3.857 Å, c = 7.706 Å, β = 90.1 °
   Sr: 12 O at 2.59–2.92 Å
   La: 12 O at 2.52–2.82 Å
   Ta: 6 O at 1.93–1.97 Å
   Al: 6 O at 1.86–1.98 Å
   O: 0 to 2 Al at 1.86–1.98 Å, 0 to 2 La at 2.52–2.82 Å, 2 to 4 Sr at 2.59–2.92 Å, 0 to 2 Ta at 1.93–1.97 Å

Sr3LaMn2Ti2O12 polymorphs (±7 meV/atom)

1) P1, 231.3 Å³ per formula unit, energy above the lowest 0 meV/atom; a = 5.406 Å, b = 5.505 Å, c = 9.414 Å, α = 89.1 °, β = 73.3 °, γ = 60.6 °
   Sr: 12 O at 2.57–2.95 Å
   La: 12 O at 2.50–3.01 Å
   Ti: 6 O at 1.86–2.03 Å
   Mn: 6 O at 1.87–2.11 Å
   O: 0 to 2 Mn at 1.87–2.11 Å, 0 to 2 La at 2.50–3.01 Å, 2 to 4 Sr at 2.57–2.95 Å, 0 to 2 Ti at 1.86–2.03 Å
2) P1, 231.4 Å³ per formula unit, energy above the lowest 2 meV/atom; a = 5.420 Å, b = 5.492 Å, c = 9.448 Å, α = 89.7 °, β = 73.4 °, γ = 60.5 °
   Sr: 12 O at 2.51–3.07 Å
   La: 12 O at 2.46–2.96 Å
   Ti: 6 O at 1.87–2.00 Å
   Mn: 6 O at 1.85–2.11 Å
   O: 0 to 2 Mn at 1.85–2.11 Å, 0 to 2 La at 2.46–2.96 Å, 2 to 4 Sr at 2.51–3.07 Å, 0 to 2 Ti at 1.87–2.00 Å
3) Cm, 231.4 Å³ per formula unit, energy above the lowest 2 meV/atom; a = 9.555 Å, b = 5.421 Å, c = 9.529 Å, β = 110.3 °
   Sr: 12 O at 2.51–3.07 Å
   La: 12 O at 2.46–2.94 Å
   Ti: 6 O at 1.87–2.00 Å
   Mn: 6 O at 1.85–2.11 Å
   O: 0 to 2 Mn at 1.85–2.11 Å, 2 to 4 Sr at 2.51–3.07 Å, 0 to 2 La at 2.46–2.94 Å, 0 to 2 Ti at 1.87–2.00 Å